# Crystal structures (calculated, from a machine-learned potential, ±3 kJ/mol per atom)

CaSnO3
Space group P1 (No. 1), 5 atoms in the conventional cell
Cell: a = 3.989 Å, b = 3.990 Å, c = 4.054 Å, α = 89.79 °, β = 89.92 °, γ = 89.99 °
Ca ×1 at 0.3970 0.5914 0.5177; neighbours 8 O at 2.49–2.91 Å
Sn ×1 at 0.8999 0.0998 0.0945; neighbours 6 O at 1.98–2.07 Å
O ×1 at 0.9002 0.6006 0.1408; neighbours 2 Sn at 2.00 Å, 2 Ca at 2.50–2.52 Å
O ×1 at 0.9026 0.1077 0.6060; neighbours 2 Sn at 1.98–2.07 Å, 4 Ca at 2.78–2.91 Å
O ×1 at 0.4002 0.1005 0.1410; neighbours 2 Sn at 2.00 Å, 2 Ca at 2.49–2.54 Å
Volume 64.5 Å³ per formula unit, formation energy -1186 kJ/mol

CaSn2O4
Space group P1 (No. 1), 42 atoms in the conventional cell
Cell: a = 6.463 Å, b = 7.066 Å, c = 16.610 Å, α = 95.33 °, β = 90.07 °, γ = 115.99 °
Ca ×1 at 0.0479 0.1316 0.9917; neighbours 6 O at 2.25–2.75 Å
Ca ×1 at 0.4218 0.8567 0.6452; neighbours 6 O at 2.23–2.54 Å
Ca ×1 at 0.8409 0.6849 0.6595; neighbours 6 O at 2.23–2.43 Å
Ca ×1 at 0.8445 0.6694 0.2866; neighbours 4 O at 2.25–2.44 Å
Ca ×1 at 0.4652 0.9653 0.0024; neighbours 6 O at 2.19–2.47 Å
Ca ×1 at 0.5075 0.0416 0.3834; neighbours 4 O at 2.18–2.62 Å
Sn ×1 at 0.6272 0.2925 0.8507; neighbours 3 O at 2.08–2.10 Å
Sn ×1 at 0.1708 0.8449 0.8296; neighbours 6 O at 2.04–2.16 Å
Sn ×1 at 0.9921 0.9988 0.5055; neighbours 3 O at 2.08–2.21 Å
Sn ×1 at 0.6691 0.8453 0.8315; neighbours 6 O at 2.03–2.23 Å
Sn ×1 at 0.5251 0.5497 0.4927; neighbours 6 O at 1.98–2.19 Å
Sn ×1 at 0.1799 0.3478 0.3348; neighbours 6 O at 2.03–2.27 Å
Sn ×1 at 0.2021 0.3921 0.6998; neighbours 3 O at 2.05–2.33 Å
Sn ×1 at 0.2815 0.5542 0.1687; neighbours 4 O at 2.07–2.81 Å
Sn ×1 at 0.0192 0.5431 0.4898; neighbours 6 O at 2.02–2.19 Å
Sn ×1 at 0.7472 0.9951 0.1697; neighbours 5 O at 2.07–2.76 Å
Sn ×1 at 0.3103 0.1025 0.1853; neighbours 6 O at 2.01–2.28 Å
Sn ×1 at 0.8391 0.6474 0.0264; neighbours 3 O at 2.02–2.21 Å
O ×1 at 0.3602 0.7207 0.8856; neighbours 2 Sn at 2.04 Å, 1 Ca at 2.36 Å
O ×1 at 0.4928 0.0100 0.7726; neighbours 3 Sn at 2.10–2.23 Å, 1 Ca at 2.23 Å
O ×1 at 0.7715 0.1237 0.9066; neighbours 2 Sn at 2.06–2.08 Å, 2 Ca at 2.25–2.47 Å
O ×1 at 0.3264 0.1212 0.9098; neighbours 2 Sn at 2.09 Å, 2 Ca at 2.28–2.36 Å
O ×1 at 0.7180 0.4293 0.5497; neighbours 2 Sn at 2.05 Å, 1 Ca at 2.31 Å
O ×1 at 0.0968 0.6240 0.7287; neighbours 2 Sn at 2.05–2.08 Å, 2 Ca at 2.23–2.54 Å
O ×1 at 0.8422 0.6954 0.4278; neighbours 3 Sn at 2.19–2.21 Å, 1 Ca at 2.34 Å
O ×1 at 0.5270 0.6317 0.7281; neighbours 2 Sn at 2.06–2.09 Å, 2 Ca at 2.23–2.50 Å
O ×1 at 0.8972 0.7729 0.9071; neighbours 3 Sn at 2.09–2.21 Å, 1 Ca at 2.55 Å
O ×1 at 0.1345 0.8284 0.5615; neighbours 2 Sn at 2.07–2.08 Å, 2 Ca at 2.24–2.43 Å
O ×1 at 0.6864 0.8327 0.5633; neighbours 2 Sn at 2.05–2.09 Å, 2 Ca at 2.24–2.42 Å
O ×1 at 0.9618 0.9380 0.7692; neighbours 2 Sn at 2.03 Å, 1 Ca at 2.30 Å
O ×1 at 0.0858 0.0482 0.2832; neighbours 3 Sn at 2.03–2.76 Å, 1 Ca at 2.44 Å
O ×1 at 0.3868 0.2946 0.4136; neighbours 2 Sn at 1.98–2.04 Å, 1 Ca at 2.26 Å
O ×1 at 0.9030 0.2879 0.4062; neighbours 2 Sn at 2.02–2.06 Å, 1 Ca at 2.38 Å
O ×1 at 0.1246 0.2308 0.1285; neighbours 3 Sn at 2.06–2.42 Å, 1 Ca at 2.30 Å
O ×1 at 0.2469 0.4945 0.5692; neighbours 3 Sn at 2.12–2.33 Å, 1 Ca at 2.51 Å
O ×1 at 0.4477 0.4338 0.2516; neighbours 3 Sn at 2.12–2.28 Å, 1 Ca at 2.40 Å
O ×1 at 0.0540 0.4894 0.2610; neighbours 2 Sn at 2.03–2.07 Å, 1 Ca at 2.25 Å
O ×1 at 0.3233 0.6501 0.4209; neighbours 3 Sn at 2.14–2.27 Å, 1 Ca at 2.62 Å
O ×1 at 0.7239 0.8707 0.0442; neighbours 2 Sn at 2.02–2.16 Å, 2 Ca at 2.19–2.34 Å
O ×1 at 0.1490 0.8726 0.0812; neighbours 2 Sn at 2.07–2.17 Å, 2 Ca at 2.30–2.75 Å
O ×1 at 0.4449 0.9594 0.2530; neighbours 3 Sn at 2.01–2.81 Å, 1 Ca at 2.18 Å
O ×1 at 0.6036 0.1770 0.1244; neighbours 2 Sn at 2.03–2.07 Å, 1 Ca at 2.32 Å
Volume 113.0 Å³ per formula unit, formation energy -1414 kJ/mol